Crystal structures (calculated, from a machine-learned potential, ±0.07 eV/atom)

Pa3Al
Space group Pm-3m (No. 221), 4 atoms in the conventional cell
Cell: a = 4.535 Å
Pa ×3 at 0.5000 0.0000 0.0000; neighbours 4 Al at 3.21 Å, 14 Pa at 3.21–4.54 Å
Al ×1 at 0.5000 0.5000 0.5000; neighbours 12 Pa at 3.21 Å
Volume 93.3 Å³ per formula unit, formation energy -0.180 eV/atom

PuPd
Space group Fd-3m (No. 227), 16 atoms in the conventional cell, origin choice 2
Cell: a = 6.727 Å
Pu ×8 at 0.3750 0.8750 0.8750; neighbours 4 Pu at 2.91 Å, 10 Pd at 2.91–3.36 Å
Pd ×8 at 0.8750 0.8750 0.8750; neighbours 10 Pu at 2.91–3.36 Å, 4 Pd at 2.91 Å
Volume 38.1 Å³ per formula unit, formation energy -0.595 eV/atom

Co2As2O7
Space group P-1 (No. 2), 55 atoms in the conventional cell
Cell: a = 5.314 Å, b = 7.632 Å, c = 16.016 Å, α = 82.74 °, β = 88.26 °, γ = 85.19 °
Co ×2 at 0.6218 0.8209 0.0628; neighbours 6 O at 2.05–2.20 Å
Co ×2 at 0.4084 0.2585 0.2613; neighbours 6 O at 2.04–2.35 Å
Co ×2 at 0.2276 0.6081 0.4616; neighbours 6 O at 2.04–2.17 Å
Co ×2 at 0.9951 0.0326 0.6613; neighbours 6 O at 1.97–2.13 Å
Co ×2 at 0.8424 0.4036 0.8661; neighbours 6 O at 2.01–2.23 Å
As ×2 at 0.5101 0.7356 0.2751; neighbours 4 O at 1.63–1.75 Å
As ×2 at 0.2908 0.1775 0.4733; neighbours 4 O at 1.66–1.70 Å
As ×2 at 0.1216 0.6088 0.6719; neighbours 4 O at 1.67–1.74 Å
As ×2 at 0.8821 0.9661 0.8687; neighbours 4 O at 1.67–1.73 Å
As ×2 at 0.6956 0.3777 0.0762; neighbours 4 O at 1.66–1.71 Å
O ×2 at 0.4195 0.7434 0.1750; neighbours 1 As at 1.68 Å, 2 Co at 2.03–2.11 Å
O ×2 at 0.2205 0.1598 0.3736; neighbours 1 As at 1.67 Å, 2 Co at 2.08–2.12 Å
O ×2 at 0.0592 0.5408 0.5799; neighbours 1 As at 1.67 Å, 2 Co at 2.09–2.14 Å
O ×2 at 0.7774 0.9535 0.7718; neighbours 1 As at 1.68 Å, 2 Co at 2.09–2.13 Å
O ×2 at 0.6486 0.3293 0.9800; neighbours 1 As at 1.66 Å, 2 Co at 2.09 Å
O ×2 at 0.5969 0.5080 0.2942; neighbours 2 As at 1.74 Å, 1 Co at 2.35 Å
O ×1 at 0.5000 0.0000 0.5000; neighbours 2 As at 1.70 Å
O ×2 at 0.0939 0.7800 0.8735; neighbours 2 As at 1.71–1.73 Å
O ×2 at 0.8385 0.5653 0.0750; neighbours 1 As at 1.67 Å, 2 Co at 2.01–2.17 Å
O ×2 at 0.7541 0.8468 0.2833; neighbours 1 As at 1.63 Å, 1 Co at 1.97 Å
O ×2 at 0.4459 0.3564 0.4775; neighbours 1 As at 1.66 Å, 2 Co at 2.07–2.15 Å
O ×2 at 0.2499 0.8033 0.6752; neighbours 1 As at 1.69 Å, 2 Co at 2.10–2.11 Å
O ×2 at 0.0492 0.1349 0.8832; neighbours 1 As at 1.67 Å, 2 Co at 2.05–2.23 Å
O ×2 at 0.5607 0.6274 0.8607; neighbours 1 As at 1.67 Å, 2 Co at 2.04–2.17 Å
O ×2 at 0.3488 0.0553 0.0585; neighbours 1 As at 1.67 Å, 2 Co at 2.06–2.20 Å
O ×2 at 0.0979 0.4432 0.2541; neighbours 1 As at 1.67 Å, 2 Co at 2.07–2.15 Å
O ×2 at 0.9572 0.8378 0.4612; neighbours 1 As at 1.66 Å, 2 Co at 2.10–2.17 Å
O ×2 at 0.7205 0.2461 0.6524; neighbours 1 As at 1.67 Å, 2 Co at 2.04–2.09 Å
Volume 128.4 Å³ per formula unit, formation energy -1.462 eV/atom

WP2O8
Space group Pnma (No. 62), 44 atoms in the conventional cell
Cell: a = 10.584 Å, b = 5.189 Å, c = 9.733 Å
P ×4 at 0.5014 0.2500 0.8217; neighbours 4 O at 1.49–1.56 Å
P ×4 at 0.6275 0.2500 0.5412; neighbours 4 O at 1.45–1.59 Å
W ×4 at 0.6966 0.2500 0.1243; neighbours 6 O at 1.69–2.12 Å
O ×8 at 0.5808 0.9883 0.1969; neighbours 1 P at 1.52 Å, 1 W at 1.96 Å
O ×4 at 0.5205 0.2500 0.4488; neighbours 1 P at 1.45 Å
O ×4 at 0.5728 0.2500 0.9530; neighbours 1 P at 1.49 Å, 1 W at 2.12 Å
O ×4 at 0.6002 0.2500 0.7023; neighbours 2 P at 1.56–1.59 Å
O ×4 at 0.7918 0.2500 0.2631; neighbours 1 W at 1.69 Å
O ×8 at 0.7191 0.4842 0.5262; neighbours 1 P at 1.56 Å, 1 W at 1.90 Å
Volume 133.6 Å³ per formula unit, formation energy -2.289 eV/atom

Na3La2B3O9
Space group Amm2 (No. 38), 34 atoms in the conventional cell
Cell: a = 5.119 Å, b = 11.289 Å, c = 7.269 Å
Na ×2 at 0.0000 0.0000 0.4563; neighbours 7 O at 2.34–2.99 Å
Na ×2 at 0.5000 0.0000 0.1199; neighbours 6 O at 2.42–2.83 Å
Na ×2 at 0.5000 0.0000 0.7040; neighbours 8 O at 2.45–2.82 Å
La ×4 at 0.0000 0.7125 0.3312; neighbours 9 O at 2.41–2.69 Å
B ×4 at 0.5000 0.7851 0.5086; neighbours 3 O at 1.38 Å
B ×2 at 0.0000 0.0000 0.0588; neighbours 3 O at 1.36–1.39 Å
O ×2 at 0.0000 0.0000 0.8678; neighbours 1 B at 1.39 Å, 2 La at 2.41 Å, 3 Na at 2.82–2.99 Å
O ×4 at 0.0000 0.1052 0.1509; neighbours 1 B at 1.36 Å, 2 La at 2.44–2.62 Å, 3 Na at 2.52–2.83 Å
O ×4 at 0.5000 0.3255 0.4264; neighbours 1 B at 1.38 Å, 2 Na at 2.42–2.55 Å, 2 La at 2.69 Å
O ×8 at 0.2659 0.8412 0.5433; neighbours 1 B at 1.38 Å, 2 Na at 2.34–2.45 Å, 2 La at 2.52–2.57 Å
Volume 210.0 Å³ per formula unit, formation energy -2.956 eV/atom

LiZnGe
Space group P-6m2 (No. 187), 9 atoms in the conventional cell
Cell: a = 4.246 Å, c = 9.281 Å
Li ×2 at 0.3333 0.6667 0.1662; neighbours 6 Zn at 2.72–2.90 Å, 6 Ge at 2.90–3.06 Å, 2 Li at 3.09 Å
Li ×1 at 0.3333 0.6667 0.5000; neighbours 6 Ge at 2.76 Å, 2 Li at 3.10 Å, 6 Zn at 3.12 Å
Zn ×2 at 0.0000 0.0000 0.7072; neighbours 4 Ge at 2.54–2.72 Å, 6 Li at 2.72–3.12 Å
Zn ×1 at 0.6667 0.3333 0.0000; neighbours 3 Ge at 2.45 Å, 6 Li at 2.90 Å
Ge ×2 at 0.6667 0.3333 0.3630; neighbours 3 Zn at 2.54 Å, 1 Ge at 2.54 Å, 6 Li at 2.76–3.06 Å
Ge ×1 at 0.0000 0.0000 0.0000; neighbours 5 Zn at 2.45–2.72 Å, 6 Li at 2.90 Å
Volume 48.3 Å³ per formula unit, formation energy -0.251 eV/atom